# Crystal structures (calculated, machine-learned potential, ±5 kJ/mol per atom)

CsRb2InF6
Space group Fm-3m (No. 225), 40 atoms in the conventional cell
Cell: a = 9.578 Å
Cs ×4 at 0.5000 0.5000 0.5000
Rb ×8 at 0.2500 0.2500 0.7500
In ×4 at 0.5000 0.5000 0.0000
F ×24 at 0.2146 0.0000 0.0000
Volume 219.7 Å³ per formula unit, formation energy -2776 kJ/mol
Same arrangement of atoms: CsRb2AsF6, K2TlGaF6, K2HgInF6

Yb2Fe3Si5
Space group P4/mnc (No. 128), 40 atoms in the conventional cell
Cell: a = 10.317 Å, c = 5.389 Å
Yb ×8 at 0.0704 0.2361 0.5000
Fe ×8 at 0.3774 0.3557 0.5000
Fe ×4 at 0.0000 0.5000 0.2500
Si ×8 at 0.1772 0.6772 0.2500
Si ×4 at 0.0000 0.0000 0.2422
Si ×8 at 0.1813 0.4758 0.5000
Volume 143.4 Å³ per formula unit, formation energy -501 kJ/mol
Same arrangement of atoms: Ho2Mn3Si5, Er2Mn3Si5, Tm2Mn3Si5, U2Re3Si5